# G2SiS2O12, G = Ti, Zr and Hf, space group Cc (No. 9) (calculated, ±3 kJ/mol per atom)

| compound | a (Å) | b (Å) | c (Å) | β (°) | volume per formula unit (Å³) | energy of formation (kJ/mol) |
| --- | --- | --- | --- | --- | --- | --- |
| Ti2SiS2O12 | 14.722 | 8.517 | 21.769 | 90.2 | 227.5 | -3912 |
| Zr2SiS2O12 | 15.466 | 8.931 | 22.783 | 90.0 | 262.2 | -4247 |
| Hf2SiS2O12 | 15.390 | 8.887 | 22.725 | 90.0 | 259.0 | -4289 |

* * *

# Reaction energies between solids at 0 K

SiS2 + 2 SnS -> Sn2SiS4
Formation energies (eV): SiS2 −2.36; SnS −1.06; Sn2SiS4 −4.43.
ΔE = 1×(−4.43) − 1×(−2.36) − 2×(−1.06) = 0.05 ± 0.16 eV

2 MoO3 + PuO2 -> PuMo2O8
Formation energies (eV): MoO3 −7.804; PuO2 −10.821; PuMo2O8 −26.186.
ΔE = 1×(−26.186) − 2×(−7.804) − 1×(−10.821) ≈ 0.24 ± 0.18 eV